# Relaxed crystal structure (calculated, ±0.05 eV/atom)

### Li2MgCdP2
Space group P-4m2 (No. 115), 6 atoms in the conventional cell
Cell: a = 4.250 Å, c = 6.000 Å
Li ×1 at 0.5000 0.5000 0.5000
Li ×1 at 0.0000 0.0000 0.0000
Mg ×1 at 0.0000 0.0000 0.5000
Cd ×1 at 0.5000 0.5000 0.0000
P ×2 at 0.5000 0.0000 0.2583
Volume 108.4 Å³ per formula unit, formation energy -0.717 eV/atom